Relaxed crystal structures (computed, machine-learned potential, ±6 kJ/mol per atom)

### ZnB3O9
Space group P2_1/c (No. 14), 52 atoms in the conventional cell
Cell: a = 6.659 Å, b = 9.198 Å, c = 11.168 Å, β = 126.33 °
Zn ×4 at 0.8723 0.8833 0.7998; neighbours 3 O at 1.80–2.07 Å
B ×4 at 0.4992 0.7316 0.5527; neighbours 4 O at 1.40–1.59 Å
B ×4 at 0.0992 0.3109 0.4243; neighbours 4 O at 1.34–1.55 Å
B ×4 at 0.4603 0.6597 0.3357; neighbours 4 O at 1.38–1.60 Å
O ×4 at 0.4380 0.5784 0.5899; neighbours 1 O at 1.31 Å, 1 B at 1.59 Å
O ×4 at 0.9679 0.4307 0.3532; neighbours 1 B at 1.34 Å, 1 Zn at 1.80 Å
O ×4 at 0.7560 0.7556 0.6291; neighbours 2 B at 1.40–1.53 Å, 1 Zn at 1.97 Å
O ×4 at 0.4094 0.8468 0.6039; neighbours 1 O at 1.43 Å, 1 B at 1.49 Å
O ×4 at 0.9445 0.1776 0.4080; neighbours 1 O at 1.42 Å, 1 B at 1.54 Å
O ×4 at 0.3491 0.7174 0.3974; neighbours 2 B at 1.38–1.40 Å
O ×4 at 0.2867 0.3212 0.5957; neighbours 2 B at 1.39–1.55 Å, 1 Zn at 2.07 Å
O ×4 at 0.3094 0.7205 0.1736; neighbours 2 O at 1.42 Å, 1 B at 1.56 Å
O ×4 at 0.3763 0.0070 0.7969; neighbours 1 O at 1.31 Å, 1 B at 1.60 Å
Volume 137.8 Å³ per formula unit, formation energy -1839 kJ/mol

### Zn4B6O13
Space group I-43m (No. 217), 46 atoms in the conventional cell
Cell: a = 7.446 Å
Zn ×8 at 0.1532 0.8468 0.8468; neighbours 4 O at 1.96–1.98 Å
B ×12 at 0.0000 0.5000 0.7500; neighbours 4 O at 1.47 Å
O ×24 at 0.8600 0.5848 0.1400; neighbours 2 B at 1.47 Å, 1 Zn at 1.96 Å
O ×2 at 0.0000 0.0000 0.0000; neighbours 4 Zn at 1.98 Å
Volume 206.4 Å³ per formula unit, formation energy -5507 kJ/mol

### ZrBO3
Space group Imm2 (No. 44), 10 atoms in the conventional cell
Cell: a = 3.513 Å, b = 6.310 Å, c = 4.594 Å
Zr ×2 at 0.5000 0.0000 0.3510; neighbours 8 O at 2.12–2.46 Å
B ×2 at 0.5000 0.5000 0.2977; neighbours 3 O at 1.36–1.38 Å
O ×2 at 0.5000 0.5000 0.5927; neighbours 1 B at 1.36 Å, 2 Zr at 2.12 Å
O ×4 at 0.5000 0.6812 0.1294; neighbours 1 B at 1.38 Å, 3 Zr at 2.25–2.46 Å
Volume 50.9 Å³ per formula unit, formation energy -1370 kJ/mol

### OsB2
Space group Pmmn (No. 59), 6 atoms in the conventional cell, origin choice 2
Cell: a = 2.867 Å, b = 4.666 Å, c = 4.070 Å
B ×4 at 0.2500 0.5559 0.8617; neighbours 3 B at 1.81–1.90 Å, 4 Os at 2.17–2.28 Å
Os ×2 at 0.2500 0.7500 0.3466; neighbours 8 B at 2.17–2.28 Å, 6 Os at 2.87–3.01 Å
Volume 27.2 Å³ per formula unit, formation energy -43 kJ/mol

### OsB
Space group P-6m2 (No. 187), 2 atoms in the conventional cell
Cell: a = 2.873 Å, c = 2.866 Å
B ×1 at 0.0000 0.0000 0.0000; neighbours 6 Os at 2.19 Å
Os ×1 at 0.6667 0.3333 0.5000; neighbours 6 B at 2.19 Å, 8 Os at 2.87 Å
Volume 20.5 Å³ per formula unit, formation energy -30 kJ/mol

### PrOs2B2
Space group Fddd (No. 70), 40 atoms in the conventional cell, origin choice 2
Cell: a = 6.543 Å, b = 9.074 Å, c = 10.048 Å
Pr ×8 at 0.8750 0.8750 0.8750; neighbours 6 B at 2.85–3.05 Å, 10 Os at 3.02–3.66 Å, 4 Pr at 3.76 Å
B ×16 at 0.8750 0.0609 0.3750; neighbours 4 Os at 2.08–2.17 Å, 3 Pr at 2.85–3.05 Å
Os ×16 at 0.6250 0.6250 0.4892; neighbours 4 B at 2.08–2.17 Å, 3 Os at 2.73–2.81 Å, 5 Pr at 3.02–3.66 Å
Volume 74.6 Å³ per formula unit, formation energy -188 kJ/mol

### PrOs4B4
Space group P4_2/n (No. 86), 18 atoms in the conventional cell, origin choice 2
Cell: a = 7.545 Å, c = 3.996 Å
Pr ×2 at 0.7500 0.7500 0.7500; neighbours 12 B at 2.91–3.46 Å, 12 Os at 3.18–3.73 Å, 2 Pr at 4.00 Å
B ×8 at 0.9685 0.0864 0.6389; neighbours 1 B at 1.78 Å, 5 Os at 2.13–2.76 Å, 3 Pr at 2.91–3.46 Å
Os ×8 at 0.3581 0.6063 0.8624; neighbours 5 B at 2.13–2.76 Å, 6 Os at 2.71–2.89 Å, 3 Pr at 3.18–3.73 Å
Volume 113.8 Å³ per formula unit, formation energy -303 kJ/mol

### PuOsB4
Space group Cmmm (No. 65), 24 atoms in the conventional cell
Cell: a = 7.349 Å, b = 9.398 Å, c = 3.539 Å
Pu ×4 at 0.5000 0.1998 0.0000; neighbours 14 B at 2.64–2.75 Å, 4 Os at 2.98–3.13 Å, 5 Pu at 3.54–3.79 Å
B ×8 at 0.2213 0.8415 0.5000; neighbours 3 B at 1.74–1.88 Å, 2 Os at 2.33 Å, 4 Pu at 2.73 Å
B ×4 at 0.3768 0.0000 0.5000; neighbours 3 B at 1.81–1.88 Å, 2 Os at 2.26 Å, 4 Pu at 2.73 Å
B ×4 at 0.5000 0.4081 0.5000; neighbours 3 B at 1.73–1.74 Å, 4 Os at 2.39 Å, 2 Pu at 2.64 Å
Os ×4 at 0.1854 0.0000 0.0000; neighbours 10 B at 2.26–2.39 Å, 3 Os at 2.73–3.54 Å, 4 Pu at 2.98–3.13 Å
Volume 61.1 Å³ per formula unit, formation energy -314 kJ/mol